# Relaxed crystal structure (computed, ±0.05 eV per atom)

ZnN6
Space group P2_1/c (No. 14), 28 atoms in the conventional cell
Cell: a = 3.452 Å, b = 16.149 Å, c = 7.392 Å, β = 111.43 °
Zn ×4; neighbours 4 N at 1.98–2.04 Å
N ×4; neighbours 1 N at 1.22 Å, 2 Zn at 1.98 Å
N ×4; neighbours 2 N at 1.14–1.22 Å
N ×4; neighbours 1 N at 1.14 Å
N ×4; neighbours 1 N at 1.21 Å, 2 Zn at 2.03 Å
N ×4; neighbours 2 N at 1.14–1.21 Å
N ×4; neighbours 1 N at 1.14 Å
Volume 95.9 Å³ per formula unit, formation energy 3.88 eV per formula unit